## ZPd2Ga in Pnma (No. 62): Z = La, Ce, Pr, Nd, Sm, Gd, Tb and Dy (calculated, from a machine-learned potential, ±0.05 eV/atom)

compound: LaPd2Ga, CePd2Ga, PrPd2Ga, NdPd2Ga, SmPd2Ga, GdPd2Ga, TbPd2Ga, DyPd2Ga
a (Å): 7.587, 7.497, 7.486, 7.451, 7.384, 7.316, 7.274, 7.231
b (Å): 7.023, 6.981, 7.013, 7.014, 7.028, 7.042, 7.044, 7.053
c (Å): 5.805, 5.713, 5.717, 5.692, 5.641, 5.610, 5.588, 5.576
shortest distance from Z (Å): 3.06, 3.02, 3.04, 3.04, 3.02, 3.00, 2.99, 2.97
energy of formation (eV/atom): -0.907, -0.937, -0.936, -0.934, -0.941, -0.946, -0.955, -0.961


## TPd2Ge in Pnma (No. 62): T = Ce, Pr, Nd, Sm, Eu, Tb, Dy, Ho, Er, Tm and Lu (±5 kJ/mol per atom)

compound,a (Å),b (Å),c (Å),shortest distance from T (Å),energy of formation (kJ/mol)
CePd2Ge,7.707,6.892,5.629,3.02,-370
PrPd2Ge,7.633,6.935,5.665,3.02,-370
NdPd2Ge,7.594,6.943,5.634,3.02,-370
SmPd2Ge,7.532,6.959,5.577,3.01,-372
EuPd2Ge,7.551,6.966,5.755,3.00,-309
TbPd2Ge,7.416,6.980,5.523,2.97,-377
DyPd2Ge,7.383,6.988,5.504,2.96,-379
HoPd2Ge,7.342,6.994,5.492,2.96,-381
ErPd2Ge,7.310,7.000,5.479,2.95,-382
TmPd2Ge,7.278,7.005,5.472,2.94,-379
LuPd2Ge,7.193,7.012,5.466,2.93,-373